Crystal structures (calculated, ±3 kJ/mol per atom)

Li3Fe2F7
Space group C2/c (No. 15), 48 atoms in the conventional cell
Cell: a = 10.526 Å, b = 5.081 Å, c = 9.746 Å, β = 100.95 °
Li ×8 at 0.4320 0.7509 0.8428; neighbours 5 F at 1.81–2.25 Å
Li ×4 at 0.2500 0.7500 0.5000; neighbours 6 F at 2.00–2.06 Å
Fe ×8 at 0.3353 0.2549 0.6549; neighbours 6 F at 1.95–2.15 Å
F ×8 at 0.3400 0.9200 0.9618; neighbours 2 Li at 1.86–2.00 Å, 2 Fe at 2.09–2.15 Å
F ×8 at 0.2870 0.4536 0.8286; neighbours 2 Fe at 2.03–2.11 Å, 2 Li at 2.06–2.13 Å
F ×8 at 0.4106 0.5962 0.6237; neighbours 3 Li at 1.81–2.25 Å, 1 Fe at 1.95 Å
F ×4 at 0.0000 0.5535 0.7500; neighbours 2 Li at 1.99 Å, 2 Fe at 2.07 Å
Volume 127.9 Å³ per formula unit, formation energy -3221 kJ/mol

LiFeF5
Space group P-1 (No. 2), 56 atoms in the conventional cell
Cell: a = 5.029 Å, b = 11.770 Å, c = 12.385 Å, α = 90.06 °, β = 90.15 °, γ = 93.20 °
Li ×2 at 0.3136 0.9016 0.6186; neighbours 5 F at 1.85–2.17 Å
Li ×2 at 0.2685 0.8409 0.0257; neighbours 5 F at 1.81–2.03 Å
Li ×2 at 0.2299 0.6592 0.5241; neighbours 5 F at 1.81–2.02 Å
Li ×2 at 0.1821 0.5975 0.1179; neighbours 5 F at 1.85–2.15 Å
Fe ×2 at 0.8187 0.9226 0.8303; neighbours 6 F at 1.73–2.18 Å
Fe ×2 at 0.6925 0.6859 0.9477; neighbours 6 F at 1.70–2.17 Å
Fe ×2 at 0.8035 0.8133 0.4448; neighbours 6 F at 1.70–2.17 Å
Fe ×2 at 0.6756 0.5748 0.3296; neighbours 6 F at 1.73–2.18 Å
F ×2 at 0.0360 0.9443 0.7229; neighbours 1 Fe at 1.73 Å, 1 Li at 1.99 Å
F ×2 at 0.5569 0.8903 0.7405; neighbours 1 Fe at 1.75 Å, 1 Li at 1.95 Å
F ×2 at 0.2747 0.9317 0.1434; neighbours 1 Li at 1.81 Å, 1 Fe at 1.83 Å
F ×2 at 0.0897 0.9324 0.9189; neighbours 1 Fe at 1.75 Å, 1 Li at 1.95 Å
F ×2 at 0.6100 0.8645 0.9423; neighbours 2 Fe at 1.85–2.17 Å, 1 Li at 2.01 Å
F ×2 at 0.7203 0.9612 0.4510; neighbours 1 Fe at 1.81 Å, 1 Li at 1.85 Å
F ×2 at 0.0677 0.8384 0.3609; neighbours 1 Fe at 1.70 Å
F ×2 at 0.6061 0.7560 0.3323; neighbours 2 Fe at 1.82–2.18 Å
F ×2 at 0.0349 0.8011 0.5566; neighbours 1 Fe at 1.82 Å, 2 Li at 1.94–2.02 Å
F ×2 at 0.5350 0.7761 0.5336; neighbours 1 Fe at 1.78 Å, 2 Li at 2.01–2.17 Å
F ×2 at 0.9651 0.7238 0.0351; neighbours 1 Fe at 1.78 Å, 2 Li at 2.00–2.15 Å
F ×2 at 0.4656 0.6992 0.0603; neighbours 1 Fe at 1.82 Å, 2 Li at 1.95–2.03 Å
F ×2 at 0.8860 0.7414 0.8340; neighbours 2 Fe at 1.82–2.18 Å
F ×2 at 0.4247 0.6603 0.8652; neighbours 1 Fe at 1.70 Å
F ×2 at 0.7760 0.5380 0.9547; neighbours 1 Fe at 1.82 Å, 1 Li at 1.85 Å
F ×2 at 0.8879 0.6347 0.4403; neighbours 2 Fe at 1.85–2.17 Å, 1 Li at 2.01 Å
F ×2 at 0.4078 0.5659 0.4193; neighbours 1 Fe at 1.75 Å, 1 Li at 1.95 Å
F ×2 at 0.2287 0.5703 0.6431; neighbours 1 Li at 1.81 Å, 1 Fe at 1.83 Å
F ×2 at 0.9333 0.6064 0.2384; neighbours 1 Fe at 1.75 Å, 1 Li at 1.96 Å
F ×2 at 0.4536 0.5515 0.2235; neighbours 1 Fe at 1.73 Å, 1 Li at 1.98 Å
Volume 91.5 Å³ per formula unit, formation energy -1547 kJ/mol

LiFeF4
Space group Pbcn (No. 60), 24 atoms in the conventional cell
Cell: a = 4.591 Å, b = 5.564 Å, c = 9.967 Å
Li ×4 at 0.5000 0.0000 0.0000; neighbours 6 F at 2.02–2.06 Å
Fe ×4 at 0.5000 0.3029 0.2500; neighbours 6 F at 1.87–1.99 Å
F ×8 at 0.7075 0.7224 0.5895; neighbours 1 Fe at 1.87 Å, 2 Li at 2.02 Å
F ×8 at 0.7381 0.9624 0.8260; neighbours 2 Fe at 1.93–1.99 Å, 1 Li at 2.06 Å
Volume 63.7 Å³ per formula unit, formation energy -1616 kJ/mol

Li2FeF4
Space group Pna2_1 (No. 33), 56 atoms in the conventional cell
Cell: a = 9.610 Å, b = 7.214 Å, c = 8.556 Å
Li ×4 at 0.5887 0.3211 0.2546; neighbours 4 F at 1.79–1.85 Å
Li ×4 at 0.6038 0.6959 0.2573; neighbours 4 F at 1.79–1.92 Å
Li ×4 at 0.6418 0.2848 0.9163; neighbours 4 F at 1.78–2.01 Å
Li ×4 at 0.6606 0.7714 0.9198; neighbours 4 F at 1.78–1.92 Å
Fe ×4 at 0.6119 0.9763 0.5828; neighbours 6 F at 1.98–2.28 Å
Fe ×4 at 0.7119 0.4861 0.6445; neighbours 6 F at 1.95–2.23 Å
F ×4 at 0.4868 0.5183 0.1906; neighbours 2 Li at 1.80 Å, 1 Fe at 1.95 Å
F ×4 at 0.5351 0.7853 0.4369; neighbours 2 Li at 1.78 Å, 1 Fe at 2.00 Å
F ×4 at 0.5423 0.8534 0.7748; neighbours 2 Li at 1.78 Å, 1 Fe at 1.98 Å
F ×4 at 0.5862 0.8858 0.1009; neighbours 2 Li at 1.90–1.92 Å, 2 Fe at 2.10–2.15 Å
F ×4 at 0.6836 0.4164 0.4174; neighbours 2 Li at 1.80–1.83 Å, 1 Fe at 2.03 Å
F ×4 at 0.7413 0.5295 0.9003; neighbours 2 Li at 1.92–2.01 Å, 2 Fe at 2.14–2.23 Å
F ×4 at 0.7228 0.2522 0.1106; neighbours 2 Li at 1.85 Å, 2 Fe at 2.04–2.28 Å
F ×4 at 0.7029 0.1965 0.7129; neighbours 2 Li at 1.90–1.94 Å, 2 Fe at 2.13–2.17 Å
Volume 74.1 Å³ per formula unit, formation energy -1900 kJ/mol